# Crystal structures (calculated, from a machine-learned potential, ±0.05 eV/atom)

### Cs6Ti2O7
Space group P2_1/c (No. 14), 30 atoms in the conventional cell
Cell: a = 7.133 Å, b = 9.913 Å, c = 12.069 Å, β = 124.32 °
Cs ×4; neighbours 7 O at 2.98–3.85 Å
Cs ×4; neighbours 7 O at 3.08–3.79 Å
Cs ×4; neighbours 6 O at 2.93–3.63 Å
Ti ×4; neighbours 4 O at 1.80–1.90 Å
O ×2; neighbours 2 Ti at 1.90 Å, 4 Cs at 3.16–3.23 Å
O ×4; neighbours 1 Ti at 1.80 Å, 5 Cs at 2.94–3.17 Å
O ×4; neighbours 1 Ti at 1.80 Å, 6 Cs at 2.93–3.79 Å
O ×4; neighbours 1 Ti at 1.81 Å, 7 Cs at 3.00–3.85 Å
Volume 352.4 Å³ per formula unit, formation energy -2.427 eV/atom

### MgUB2O7
Space group Pbcm (No. 57), 44 atoms in the conventional cell
Cell: a = 7.310 Å, b = 9.734 Å, c = 7.898 Å
Mg ×4; neighbours 6 O at 2.01–2.14 Å
U ×4; neighbours 7 O at 1.81–2.54 Å
B ×4; neighbours 3 O at 1.34–1.43 Å
B ×4; neighbours 3 O at 1.36–1.40 Å
O ×4; neighbours 1 B at 1.36 Å, 1 Mg at 2.01 Å, 1 U at 2.35 Å
O ×4; neighbours 1 B at 1.34 Å, 1 Mg at 2.07 Å, 1 U at 2.31 Å
O ×4; neighbours 1 B at 1.36 Å, 1 Mg at 2.01 Å, 1 U at 2.33 Å
O ×8; neighbours 1 U at 1.81 Å, 1 Mg at 2.14 Å
O ×4; neighbours 2 B at 1.40–1.43 Å, 1 U at 2.54 Å
O ×4; neighbours 1 B at 1.35 Å, 1 Mg at 2.02 Å, 1 U at 2.33 Å
Volume 140.5 Å³ per formula unit, formation energy -3.032 eV/atom

### Li4V3P8O29
Space group P1 (No. 1), 88 atoms in the conventional cell
Cell: a = 9.529 Å, b = 9.570 Å, c = 14.203 Å, α = 86.69 °, β = 87.68 °, γ = 60.45 °
Li: neighbours 3 to 4 O at 1.83–2.17 Å
V: neighbours 6 O at 1.71–2.10 Å
P: neighbours 4 O at 1.46–1.67 Å
O: neighbours 1 to 2 P at 1.46–1.67 Å, 0 to 2 Li at 1.83–2.17 Å, 0 to 1 V at 1.71–2.10 Å
Volume 562.4 Å³ per formula unit, formation energy -2.422 eV/atom

### Na3Mn2C2P2O14
Space group P1 (No. 1), 46 atoms in the conventional cell
Cell: a = 8.165 Å, b = 8.241 Å, c = 8.860 Å, α = 90.19 °, β = 90.77 °, γ = 103.65 °
Na ×1; neighbours 7 O at 2.24–2.80 Å
Na ×1; neighbours 6 O at 2.20–2.58 Å
Na ×1; neighbours 7 O at 2.25–2.89 Å
Na ×1; neighbours 7 O at 2.23–3.02 Å
Na ×1; neighbours 7 O at 2.25–2.76 Å
Na ×1; neighbours 7 O at 2.25–3.01 Å
Mn ×1; neighbours 6 O at 1.93–2.18 Å, 1 C at 2.36 Å
Mn ×1; neighbours 6 O at 1.88–1.92 Å, 1 C at 2.37 Å
Mn ×1; neighbours 6 O at 1.90–2.18 Å, 1 C at 2.37 Å
Mn ×1; neighbours 6 O at 1.87–1.94 Å, 1 C at 2.36 Å
P ×1; neighbours 4 O at 1.51–1.55 Å
P ×1; neighbours 4 O at 1.51–1.56 Å
P ×1; neighbours 4 O at 1.50–1.56 Å
P ×1; neighbours 4 O at 1.50–1.55 Å
C ×1; neighbours 3 O at 1.21–1.33 Å, 1 Mn at 2.37 Å
C ×1; neighbours 3 O at 1.23–1.32 Å, 1 Mn at 2.36 Å
C ×1; neighbours 3 O at 1.23–1.32 Å, 1 Mn at 2.37 Å
C ×1; neighbours 3 O at 1.21–1.32 Å, 1 Mn at 2.36 Å
O ×1; neighbours 1 C at 1.23 Å, 2 Na at 2.24–2.28 Å
O ×1; neighbours 1 C at 1.21 Å, 1 Na at 2.20 Å
O ×1; neighbours 1 C at 1.32 Å, 1 Mn at 1.93 Å, 2 Na at 2.42–2.58 Å
O ×1; neighbours 1 C at 1.31 Å, 1 Mn at 1.92 Å, 1 Na at 2.36 Å
O ×1; neighbours 1 C at 1.33 Å, 1 Mn at 1.92 Å, 2 Na at 2.30–2.44 Å
O ×1; neighbours 1 C at 1.30 Å, 1 Mn at 1.95 Å, 1 Na at 2.25 Å
O ×1; neighbours 1 P at 1.54 Å, 1 Mn at 1.88 Å, 1 Na at 2.80 Å
O ×1; neighbours 1 P at 1.51 Å, 1 Mn at 2.10 Å, 1 Na at 2.34 Å
O ×1; neighbours 1 P at 1.51 Å, 1 Mn at 2.18 Å, 2 Na at 2.35–2.89 Å
O ×1; neighbours 1 P at 1.55 Å, 1 Mn at 1.88 Å, 1 Na at 2.44 Å
O ×1; neighbours 1 P at 1.55 Å, 1 Mn at 1.96 Å, 2 Na at 2.67–2.78 Å
O ×1; neighbours 1 P at 1.53 Å, 1 Mn at 1.94 Å, 2 Na at 2.41–2.49 Å
O ×1; neighbours 1 P at 1.54 Å, 1 Mn at 1.91 Å, 1 Na at 2.45 Å
O ×1; neighbours 1 P at 1.56 Å, 1 Mn at 1.91 Å, 1 Na at 2.51 Å
O ×1; neighbours 1 P at 1.56 Å, 1 Mn at 1.92 Å, 1 Na at 2.58 Å
O ×1; neighbours 1 P at 1.54 Å, 1 Mn at 1.94 Å, 2 Na at 2.47–2.57 Å
O ×1; neighbours 1 P at 1.52 Å, 1 Mn at 1.90 Å, 1 Na at 2.41 Å
O ×1; neighbours 1 P at 1.55 Å, 1 Mn at 1.93 Å, 2 Na at 2.73–2.76 Å
O ×1; neighbours 1 P at 1.55 Å, 1 Mn at 1.87 Å, 1 Na at 2.44 Å
O ×1; neighbours 1 P at 1.50 Å, 1 Mn at 2.18 Å, 2 Na at 2.35–3.02 Å
O ×1; neighbours 1 P at 1.50 Å, 1 Mn at 2.09 Å, 1 Na at 2.60 Å
O ×1; neighbours 1 P at 1.55 Å, 1 Mn at 1.90 Å, 2 Na at 2.43–3.01 Å
O ×1; neighbours 1 C at 1.32 Å, 1 Mn at 1.97 Å, 2 Na at 2.29–2.40 Å
O ×1; neighbours 1 C at 1.32 Å, 1 Mn at 1.89 Å, 1 Na at 2.27 Å
O ×1; neighbours 1 C at 1.32 Å, 1 Mn at 1.93 Å, 2 Na at 2.44–2.65 Å
O ×1; neighbours 1 C at 1.30 Å, 1 Mn at 1.94 Å, 1 Na at 2.35 Å
O ×1; neighbours 1 C at 1.21 Å, 1 Na at 2.23 Å
O ×1; neighbours 1 C at 1.23 Å, 2 Na at 2.25 Å
Volume 289.7 Å³ per formula unit, formation energy -2.104 eV/atom

### CsCSO3F3
Space group P2_1 (No. 4), 18 atoms in the conventional cell
Cell: a = 5.451 Å, b = 6.012 Å, c = 9.454 Å, β = 104.67 °
Cs ×2; neighbours 8 O at 3.01–3.96 Å, 4 F at 3.23–3.74 Å
C ×2; neighbours 3 F at 1.33 Å, 1 S at 1.83 Å
S ×2; neighbours 3 O at 1.44 Å, 1 C at 1.83 Å
O ×2; neighbours 1 S at 1.45 Å, 3 Cs at 3.17–3.33 Å
O ×2; neighbours 1 S at 1.44 Å, 2 Cs at 3.01–3.19 Å
O ×2; neighbours 1 S at 1.44 Å, 3 Cs at 3.06–3.96 Å
F ×2; neighbours 1 C at 1.33 Å, 2 Cs at 3.23–3.65 Å
F ×2; neighbours 1 C at 1.33 Å, 1 Cs at 3.74 Å
F ×2; neighbours 1 C at 1.33 Å, 1 Cs at 3.36 Å
Volume 149.8 Å³ per formula unit, formation energy -1.815 eV/atom

### ZrP2N3O10
Space group P1 (No. 1), 32 atoms in the conventional cell
Cell: a = 5.153 Å, b = 6.310 Å, c = 14.046 Å, α = 78.53 °, β = 82.66 °, γ = 86.56 °
Zr ×1; neighbours 6 O at 1.99–2.41 Å
Zr ×1; neighbours 7 O at 1.93–2.48 Å
P ×1; neighbours 4 O at 1.49–1.65 Å
P ×1; neighbours 4 O at 1.45–1.65 Å
P ×1; neighbours 4 O at 1.47–1.58 Å
P ×1; neighbours 4 O at 1.49–1.64 Å
N ×1; neighbours 1 O at 1.14 Å
N ×1; neighbours 1 O at 1.11 Å
N ×1; neighbours 2 O at 1.33–1.37 Å
N ×1; neighbours 2 O at 1.24–1.28 Å
N ×1
N ×1; neighbours 1 O at 1.16 Å
O ×1; neighbours 1 P at 1.50 Å, 1 Zr at 2.10 Å
O ×1; neighbours 1 P at 1.57 Å, 1 Zr at 1.99 Å
O ×1; neighbours 1 P at 1.58 Å, 1 Zr at 1.93 Å
O ×1; neighbours 1 P at 1.54 Å, 1 Zr at 2.06 Å
O ×1; neighbours 1 N at 1.16 Å, 1 Zr at 2.48 Å
O ×1; neighbours 1 P at 1.49 Å, 1 Zr at 2.09 Å
O ×1; neighbours 1 N at 1.11 Å
O ×1; neighbours 1 P at 1.45 Å
O ×1; neighbours 1 N at 1.28 Å, 2 Zr at 2.41–2.47 Å
O ×1; neighbours 1 N at 1.14 Å
O ×1; neighbours 1 N at 1.24 Å, 1 Zr at 2.24 Å
O ×1; neighbours 1 P at 1.50 Å, 1 Zr at 2.12 Å
O ×1; neighbours 1 P at 1.49 Å, 1 Zr at 2.18 Å
O ×1; neighbours 1 N at 1.33 Å, 1 P at 1.65 Å
O ×1; neighbours 1 P at 1.51 Å, 1 Zr at 2.06 Å
O ×1; neighbours 1 P at 1.56 Å
O ×1; neighbours 1 P at 1.57 Å, 1 Zr at 1.96 Å
O ×1; neighbours 1 P at 1.47 Å
O ×1; neighbours 1 N at 1.37 Å, 1 P at 1.64 Å
O ×1; neighbours 2 P at 1.54–1.65 Å
Volume 221.9 Å³ per formula unit, formation energy -1.412 eV/atom

### La5NiGe3
Space group P6_3/mcm (No. 193), 18 atoms in the conventional cell
Cell: a = 9.047 Å, c = 7.005 Å
La ×6; neighbours 2 Ni at 2.87 Å, 5 Ge at 3.15–3.75 Å, 10 La at 3.87–4.18 Å
La ×4; neighbours 6 Ge at 3.28 Å, 8 La at 3.50–3.87 Å
Ni ×2; neighbours 6 La at 2.87 Å
Ge ×6; neighbours 9 La at 3.15–3.75 Å
Volume 248.3 Å³ per formula unit, formation energy -0.662 eV/atom
Same arrangement of atoms: Tm5Ge3C, Dy5BGe3, Er5NiPb3, Tb5BSi3

### SrHg2In2
Space group I4/mmm (No. 139), 10 atoms in the conventional cell
Cell: a = 4.509 Å, c = 12.724 Å
Sr ×2; neighbours 8 Hg at 3.47 Å, 8 In at 3.90 Å, 4 Sr at 4.51 Å
In ×4; neighbours 4 Hg at 2.89 Å, 4 In at 3.19 Å, 4 Sr at 3.90 Å
Hg ×4; neighbours 1 Hg at 2.73 Å, 4 In at 2.89 Å, 4 Sr at 3.47 Å
Volume 129.3 Å³ per formula unit, formation energy -0.444 eV/atom
Same arrangement of atoms: TbFe2Ge2, YbMn2Ge2, PuCr2Si2, LuMn2Ge2


# Crystal structures (±0.07 eV per atom)

Ag3AsS3
Space group C2/c (No. 15), 56 atoms in the conventional cell
Cell: a = 11.915 Å, b = 6.277 Å, c = 16.862 Å, β = 110.35 °
Ag ×8 at 0.3282 0.2110 0.7162; neighbours 3 S at 2.46–2.59 Å
Ag ×8 at 0.0226 0.2014 0.6344; neighbours 4 S at 2.49–3.09 Å
Ag ×8 at 0.6257 0.6792 0.4387; neighbours 4 S at 2.47–3.00 Å
As ×8 at 0.1772 0.6887 0.5707; neighbours 3 S at 2.25–2.29 Å
S ×8 at 0.3190 0.5507 0.9142; neighbours 1 As at 2.29 Å, 4 Ag at 2.47–3.00 Å
S ×8 at 0.8481 0.1035 0.6758; neighbours 1 As at 2.25 Å, 4 Ag at 2.49–3.09 Å
S ×8 at 0.9476 0.6013 0.8607; neighbours 1 As at 2.25 Å, 3 Ag at 2.46–2.53 Å
Volume 147.8 Å³ per formula unit, formation energy -1.15 eV per formula unit

---

Th3Ga2
Space group P4/mbm (No. 127), 10 atoms in the conventional cell
Cell: a = 7.961 Å, c = 4.199 Å
Th ×2 at 0.0000 0.0000 0.0000; neighbours 4 Ga at 3.19 Å, 10 Th at 3.60–4.20 Å
Th ×4 at 0.3221 0.8221 0.5000; neighbours 6 Ga at 3.12–3.19 Å, 11 Th at 3.60–4.20 Å
Ga ×4 at 0.1175 0.6175 0.0000; neighbours 1 Ga at 2.64 Å, 8 Th at 3.12–3.19 Å
Volume 133.1 Å³ per formula unit, formation energy -2.66 eV per formula unit

---

NaMgNiO2
Space group P2/m (No. 10), 5 atoms in the conventional cell
Cell: a = 4.981 Å, b = 2.878 Å, c = 5.431 Å, β = 101.51 °
Na ×1 at 0.5000 0.5000 0.5000; neighbours 2 O at 2.23 Å
Mg ×1 at 0.0000 0.0000 0.0000; neighbours 4 O at 2.00 Å
Ni ×1 at 0.0000 0.0000 0.5000; neighbours 4 O at 2.04 Å
O ×2 at 0.9195 0.5000 0.7405; neighbours 2 Mg at 2.00 Å, 2 Ni at 2.04 Å, 1 Na at 2.23 Å
Volume 76.3 Å³ per formula unit, formation energy -7.69 eV per formula unit

---

Ca8Al11FeSi12O52
Space group Pm (No. 6), 84 atoms in the conventional cell
Cell: a = 10.193 Å, b = 5.593 Å, c = 15.919 Å, β = 98.63 °
Ca: neighbours 10 O at 2.20–3.09 Å
Al: neighbours 6 O at 1.81–2.21 Å
Fe: neighbours 6 O at 1.92–2.23 Å
Si: neighbours 4 O at 1.56–1.65 Å
O: neighbours 0 to 2 Si at 1.56–1.65 Å, 0 to 1 Fe at 1.92–2.23 Å, 0 to 3 Ca at 2.20–3.09 Å, 0 to 3 Al at 1.81–2.21 Å
Volume 897.3 Å³ per formula unit, formation energy -270.34 eV per formula unit